# Relaxed crystal structure (computed, from a machine-learned potential, ±0.03 eV per atom)

Tb3Sc2S7
Space group C2/m (No. 12), 24 atoms in the conventional cell
Cell: a = 12.335 Å, b = 3.735 Å, c = 11.316 Å, β = 105.37 °
Tb ×4 at 0.1951 0.5000 0.2974
Tb ×2 at 0.5000 0.5000 0.5000
Sc ×4 at 0.3879 0.5000 0.0705
S ×4 at 0.2354 0.5000 0.8624
S ×4 at 0.3371 0.0000 0.4463
S ×4 at 0.0309 0.0000 0.2753
S ×2 at 0.0000 0.5000 0.0000
Volume 251.3 Å³ per formula unit, formation energy -27.88 eV per formula unit

---

# Relaxed crystal structures (±5 kJ/mol per atom)

### FeCo2Ga
Space group Fm-3m (No. 225), 16 atoms in the conventional cell
Cell: a = 5.698 Å
Ga ×4 at 0.0000 0.0000 0.5000
Fe ×4 at 0.0000 0.5000 0.5000
Co ×8 at 0.2500 0.2500 0.7500
Volume 46.3 Å³ per formula unit, formation energy -106 kJ/mol

### Sb11F43
Space group P2_1/c (No. 14), 108 atoms in the conventional cell
Cell: a = 11.555 Å, b = 8.856 Å, c = 16.565 Å, β = 107.15 °
Sb ×4 at 0.4261 0.8260 0.2325
Sb ×4 at 0.1576 0.7259 0.3455
Sb ×4 at 0.6584 0.9772 0.4656
Sb ×2 at 0.5000 0.5000 0.5000
Sb ×4 at 0.7721 0.7499 0.2488
Sb ×4 at 0.9430 0.2374 0.4235
F ×4 at 0.4755 0.6249 0.2680
F ×4 at 0.5203 0.8839 0.3506
F ×4 at 0.2883 0.7684 0.2901
F ×4 at 0.0926 0.9175 0.3128
F ×4 at 0.7218 0.1435 0.5580
F ×4 at 0.3990 0.6518 0.1003
F ×2 at 0.5000 0.0000 0.5000
F ×4 at 0.5810 0.4618 0.4198
F ×4 at 0.4475 0.2981 0.4948
F ×4 at 0.3574 0.5523 0.4147
F ×4 at 0.6087 0.8261 0.2071
F ×4 at 0.9284 0.6735 0.2974
F ×4 at 0.7566 0.7843 0.3568
F ×4 at 0.8274 0.9462 0.2440
F ×4 at 0.7731 0.7154 0.1382
F ×4 at 0.2961 0.0577 0.2529
F ×4 at 0.0604 0.7456 0.4631
F ×4 at 0.0688 0.0985 0.4561
F ×4 at 0.8268 0.0790 0.4112
F ×4 at 0.0638 0.7084 0.1914
F ×4 at 0.8098 0.3672 0.3886
F ×4 at 0.0498 0.3979 0.4349
Volume 809.9 Å³ per formula unit, formation energy -12567 kJ/mol

### NiH16P4N2O16
Space group P-1 (No. 2), 39 atoms in the conventional cell
Cell: a = 7.006 Å, b = 7.197 Å, c = 7.736 Å, α = 80.65 °, β = 69.69 °, γ = 88.23 °
Ni ×1 at 0.0000 0.5000 0.0000
P ×2 at 0.1497 0.7345 0.2655
P ×2 at 0.2615 0.2145 0.7389
H ×2 at 0.2463 0.9736 0.0414
H ×2 at 0.1087 0.6982 0.6607
H ×2 at 0.3212 0.3906 0.1678
H ×2 at 0.1227 0.8336 0.7970
H ×2 at 0.3673 0.1602 0.1934
H ×2 at 0.4296 0.2942 0.3231
H ×2 at 0.5618 0.3181 0.0942
H ×2 at 0.4205 0.7172 0.4316
N ×2 at 0.4200 0.2910 0.1941
O ×2 at 0.1863 0.6133 0.1159
O ×2 at 0.0879 0.2330 0.6463
O ×2 at 0.2529 0.9327 0.1714
O ×2 at 0.0491 0.7243 0.7882
O ×2 at 0.2174 0.6603 0.4252
O ×2 at 0.2463 0.0175 0.8433
O ×2 at 0.2516 0.3698 0.8480
O ×2 at 0.4500 0.2413 0.5542
Volume 360.8 Å³ per formula unit, formation energy -5707 kJ/mol

### KY2Cl7
Space group P2_1/c (No. 14), 40 atoms in the conventional cell
Cell: a = 6.832 Å, b = 12.503 Å, c = 12.574 Å, β = 91.39 °
K ×4 at 0.2010 0.7859 0.9646
Y ×4 at 0.2156 0.4620 0.7606
Y ×4 at 0.2868 0.1594 0.7544
Cl ×4 at 0.0796 0.0212 0.8725
Cl ×4 at 0.2579 0.3133 0.6018
Cl ×4 at 0.4852 0.3259 0.8376
Cl ×4 at 0.0333 0.0689 0.6161
Cl ×4 at 0.5630 0.0636 0.8785
Cl ×4 at 0.9964 0.2912 0.8188
Cl ×4 at 0.5516 0.0912 0.6184
Volume 268.4 Å³ per formula unit, formation energy -2521 kJ/mol

### Li15Nb16O48
Space group P1 (No. 1), 79 atoms in the conventional cell
Cell: a = 10.233 Å, b = 10.233 Å, c = 10.950 Å, α = 90.02 °, β = 117.77 °, γ = 119.94 °
Li: neighbours 5 to 6 O at 1.96–2.40 Å
Nb: neighbours 6 O at 1.84–2.24 Å
O: neighbours 2 Nb at 1.84–2.24 Å, 1 to 2 Li at 1.96–2.40 Å
Volume 837.5 Å³ per formula unit, formation energy -20936 kJ/mol

### Rb4Sb2O5
Space group Pnma (No. 62), 44 atoms in the conventional cell
Cell: a = 18.868 Å, b = 6.541 Å, c = 8.090 Å
Rb ×4 at 0.8429 0.2500 0.6248
Rb ×4 at 0.5115 0.2500 0.6257
Rb ×4 at 0.9876 0.7500 0.6242
Rb ×4 at 0.6557 0.7500 0.6252
Sb ×4 at 0.1657 0.2500 0.6161
Sb ×4 at 0.3346 0.7500 0.6337
O ×8 at 0.4002 0.5280 0.6263
O ×8 at 0.1001 0.0279 0.6239
O ×4 at 0.8092 0.7500 0.6252
Volume 249.6 Å³ per formula unit, formation energy -1823 kJ/mol